## Crystal structures (calculated, ±0.07 eV/atom)

### LiRhTl2
Space group Fm-3m (No. 225), 16 atoms in the conventional cell
Cell: a = 6.549 Å
Li ×4 at 0.0000 0.5000 0.5000
Tl ×8 at 0.2500 0.7500 0.2500
Rh ×4 at 0.5000 0.5000 0.5000
Volume 70.2 Å³ per formula unit, formation energy -0.197 eV/atom

### K3AlSe3
Space group P2_1/c (No. 14), 28 atoms in the conventional cell
Cell: a = 7.980 Å, b = 12.889 Å, c = 10.311 Å, β = 127.32 °
K ×4 at 0.3589 0.3157 0.0691
K ×4 at 0.1637 0.9030 0.3933
K ×4 at 0.1229 0.6222 0.4769
Al ×4 at 0.5602 0.0627 0.1600
Se ×4 at 0.3390 0.3928 0.3706
Se ×4 at 0.1590 0.6824 0.1935
Se ×4 at 0.6303 0.5519 0.2349
Volume 210.8 Å³ per formula unit, formation energy -1.398 eV/atom

### Th2Fe14B
Space group P4_2/mnm (No. 136), 68 atoms in the conventional cell
Cell: a = 8.746 Å, c = 12.127 Å
Th ×4 at 0.7279 0.2721 0.5000
Th ×4 at 0.1450 0.1450 0.5000
Fe ×4 at 0.5000 0.0000 0.5000
Fe ×4 at 0.0000 0.0000 0.1188
Fe ×8 at 0.6820 0.3180 0.2538
Fe ×8 at 0.9019 0.0981 0.3007
Fe ×16 at 0.6398 0.0368 0.3247
Fe ×16 at 0.4326 0.2256 0.3701
B ×4 at 0.3779 0.3779 0.5000
Volume 231.9 Å³ per formula unit, formation energy -0.068 eV/atom

### RbKS
Space group Pnma (No. 62), 12 atoms in the conventional cell
Cell: a = 8.169 Å, b = 4.942 Å, c = 9.361 Å
K ×4 at 0.6477 0.2500 0.9246
Rb ×4 at 0.9783 0.7500 0.8209
S ×4 at 0.7368 0.7500 0.1092
Volume 94.5 Å³ per formula unit, formation energy -1.244 eV/atom

### Rb2NaTaI6
Space group Fm-3m (No. 225), 40 atoms in the conventional cell
Cell: a = 11.698 Å
Rb ×8 at 0.7500 0.7500 0.2500
Na ×4 at 0.5000 0.5000 0.0000
Ta ×4 at 0.0000 0.0000 0.5000
I ×24 at 0.7403 0.0000 0.0000
Volume 400.2 Å³ per formula unit, formation energy -1.073 eV/atom

### Ca3Cu6P8O32
Space group P1 (No. 1), 49 atoms in the conventional cell
Cell: a = 4.828 Å, b = 9.021 Å, c = 14.312 Å, α = 84.47 °, β = 89.76 °, γ = 89.55 °
Ca ×1 at 0.5433 0.4418 0.7393
Ca ×1 at 0.5169 0.4886 0.0095
Ca ×1 at 0.0123 0.0201 0.5035
Cu ×1 at 0.9825 0.3503 0.3710
Cu ×1 at 0.4739 0.1474 0.1314
Cu ×1 at 0.0380 0.6831 0.6167
Cu ×1 at 0.5371 0.8325 0.8781
Cu ×1 at 0.5002 0.5218 0.4906
Cu ×1 at 0.9956 0.9840 0.0053
P ×1 at 0.5249 0.8741 0.6602
P ×1 at 0.9978 0.6132 0.8379
P ×1 at 0.5020 0.1345 0.3455
P ×1 at 0.9858 0.3590 0.1576
P ×1 at 0.4836 0.1439 0.9169
P ×1 at 0.9872 0.3658 0.5863
P ×1 at 0.5076 0.8238 0.0925
P ×1 at 0.0109 0.6774 0.4047
O ×1 at 0.4665 0.9153 0.7620
O ×1 at 0.9643 0.5853 0.7320
O ×1 at 0.5529 0.0725 0.2483
O ×1 at 0.0464 0.4255 0.2529
O ×1 at 0.6771 0.3432 0.1418
O ×1 at 0.1962 0.1522 0.3667
O ×1 at 0.3033 0.6062 0.8628
O ×1 at 0.8321 0.8720 0.6363
O ×1 at 0.4197 0.7131 0.6500
O ×1 at 0.8935 0.7724 0.8528
O ×1 at 0.6189 0.2946 0.3473
O ×1 at 0.1070 0.1998 0.1586
O ×1 at 0.3764 0.9947 0.6008
O ×1 at 0.8230 0.4909 0.8861
O ×1 at 0.6359 0.0169 0.4118
O ×1 at 0.1040 0.4743 0.0858
O ×1 at 0.3046 0.9940 0.9263
O ×1 at 0.8120 0.5177 0.5679
O ×1 at 0.6878 0.9710 0.0859
O ×1 at 0.1866 0.5302 0.4113
O ×1 at 0.0611 0.7863 0.3200
O ×1 at 0.5552 0.7148 0.1746
O ×1 at 0.8885 0.2857 0.6750
O ×1 at 0.4109 0.2449 0.8332
O ×1 at 0.4172 0.2214 0.0061
O ×1 at 0.9358 0.2810 0.4999
O ×1 at 0.5767 0.7498 0.0013
O ×1 at 0.0950 0.7589 0.4912
O ×1 at 0.7026 0.6365 0.3999
O ×1 at 0.1993 0.8764 0.0955
O ×1 at 0.2931 0.4176 0.5904
O ×1 at 0.7869 0.0886 0.9134
Volume 620.4 Å³ per formula unit, formation energy -1.979 eV/atom

### PdTa2Se6
Space group C2/m (No. 12), 18 atoms in the conventional cell
Cell: a = 12.438 Å, b = 3.382 Å, c = 10.481 Å, β = 117.03 °
Ta ×4 at 0.1808 0.5000 0.2900
Pd ×2 at 0.5000 0.5000 0.0000
Se ×4 at 0.2202 0.0000 0.1275
Se ×4 at 0.6585 0.0000 0.5373
Se ×4 at 0.5059 0.5000 0.2367
Volume 196.4 Å³ per formula unit, formation energy -0.785 eV/atom

### Na2CuAsF6
Space group Fm-3m (No. 225), 40 atoms in the conventional cell
Cell: a = 8.331 Å
Na ×8 at 0.7500 0.2500 0.7500
Cu ×4 at 0.5000 0.5000 0.0000
As ×4 at 0.0000 0.5000 0.0000
F ×24 at 0.7423 0.0000 0.0000
Volume 144.6 Å³ per formula unit, formation energy -2.083 eV/atom

---

## Crystal structures (±0.05 eV/atom)

MgTm2Cu2
Space group P4/mbm (No. 127), 10 atoms in the conventional cell
Cell: a = 7.547 Å, c = 3.625 Å
Tm ×4 at 0.6692 0.1692 0.5000; neighbours 6 Cu at 2.86–2.88 Å, 4 Mg at 3.34 Å, 7 Tm at 3.61–3.97 Å
Mg ×2 at 0.5000 0.5000 0.0000; neighbours 4 Cu at 2.99 Å, 8 Tm at 3.34 Å
Cu ×4 at 0.1235 0.6235 0.0000; neighbours 1 Cu at 2.64 Å, 6 Tm at 2.86–2.88 Å, 2 Mg at 2.99 Å
Volume 103.2 Å³ per formula unit, formation energy -0.237 eV/atom
Same arrangement of atoms: Er2Ni2Sn, Tm2Ni2Sn, Ce2Pd2In, La2Pd2In

AlH6C2SeCl3
Space group Pbcm (No. 57), 52 atoms in the conventional cell
Cell: a = 6.155 Å, b = 12.511 Å, c = 10.318 Å
Al ×4 at 0.4471 0.0594 0.7500; neighbours 3 Cl at 2.11 Å, 1 Se at 2.48 Å
H ×8 at 0.0400 0.9222 0.8798; neighbours 1 C at 1.08 Å
H ×8 at 0.2446 0.8635 0.9802; neighbours 1 C at 1.09 Å
H ×8 at 0.0766 0.7799 0.8803; neighbours 1 C at 1.09 Å
C ×8 at 0.1556 0.8573 0.8897; neighbours 3 H at 1.08 Å, 1 Se at 1.94 Å
Se ×4 at 0.3668 0.8652 0.7500; neighbours 2 C at 1.94 Å, 1 Al at 2.48 Å
Cl ×4 at 0.7911 0.0722 0.7500; neighbours 1 Al at 2.12 Å
Cl ×8 at 0.3135 0.1212 0.5767; neighbours 1 Al at 2.11 Å
Volume 198.6 Å³ per formula unit, formation energy -0.688 eV/atom

Ni21Al2B6
Space group Fm-3m (No. 225), 116 atoms in the conventional cell
Cell: a = 10.406 Å
Al ×8 at 0.2500 0.2500 0.2500; neighbours 16 Ni at 2.39–2.86 Å
Ni ×32 at 0.8825 0.8825 0.3825; neighbours 3 B at 2.07 Å, 1 Al at 2.39 Å, 9 Ni at 2.45–2.59 Å
Ni ×48 at 0.5000 0.6691 0.1691; neighbours 2 B at 2.07 Å, 10 Ni at 2.38–2.59 Å, 2 Al at 2.86 Å
Ni ×4 at 0.0000 0.0000 0.0000; neighbours 12 Ni at 2.49 Å
B ×24 at 0.7730 0.0000 0.5000; neighbours 8 Ni at 2.07 Å
Volume 281.7 Å³ per formula unit, formation energy -0.334 eV/atom
Same arrangement of atoms: Nb2Ni21B6, W2Co21B6, Ni21In2B6, Cr2Co21B6

P3N6S3F5
Space group Pbca (No. 61), 136 atoms in the conventional cell
Cell: a = 9.589 Å, b = 15.462 Å, c = 14.517 Å
P ×8 at 0.7927 0.2557 0.4080; neighbours 2 F at 1.53 Å, 2 N at 1.56 Å
P ×8 at 0.5399 0.6775 0.7747; neighbours 2 F at 1.53 Å, 2 N at 1.56–1.57 Å
P ×8 at 0.2015 0.5683 0.6209; neighbours 1 F at 1.55 Å, 3 N at 1.59–1.61 Å
S ×8 at 0.1783 0.4754 0.4516; neighbours 2 N at 1.56–1.65 Å, 1 S at 2.23 Å
S ×8 at 0.1244 0.5883 0.3636; neighbours 1 N at 1.63 Å, 1 S at 2.23 Å
S ×8 at 0.0954 0.0733 0.3893; neighbours 2 N at 1.56–1.58 Å
N ×8 at 0.2808 0.6281 0.3519; neighbours 2 S at 1.56–1.63 Å
N ×8 at 0.4060 0.2425 0.1689; neighbours 2 P at 1.57 Å
N ×8 at 0.4072 0.4150 0.2013; neighbours 2 P at 1.56–1.59 Å
N ×8 at 0.3584 0.5068 0.0546; neighbours 1 S at 1.56 Å, 1 P at 1.61 Å
N ×8 at 0.6528 0.5132 0.5674; neighbours 2 S at 1.58–1.65 Å
N ×8 at 0.2424 0.1512 0.5677; neighbours 2 P at 1.56–1.59 Å
F ×8 at 0.8306 0.9741 0.3335; neighbours 1 P at 1.55 Å
F ×8 at 0.8797 0.8208 0.2229; neighbours 1 P at 1.54 Å
F ×8 at 0.5598 0.6951 0.6721; neighbours 1 P at 1.53 Å
F ×8 at 0.1672 0.3021 0.6135; neighbours 1 P at 1.53 Å
F ×8 at 0.8418 0.2903 0.9955; neighbours 1 P at 1.53 Å
Volume 269.0 Å³ per formula unit, formation energy -0.905 eV/atom

Nb13Co40Si31
Space group P6/mmm (No. 191), 168 atoms in the conventional cell
Cell: a = 17.094 Å, c = 7.863 Å
Nb ×12 at 0.7272 0.0000 0.6987; neighbours 9 Co at 2.62–2.93 Å, 7 Si at 2.69–3.06 Å, 1 Nb at 3.12 Å
Nb ×6 at 0.5767 0.1535 0.5000; neighbours 7 Si at 2.64–2.94 Å, 10 Co at 2.67–2.91 Å
Nb ×6 at 0.2437 0.4874 0.0000; neighbours 11 Co at 2.65–3.27 Å, 6 Si at 2.68–2.75 Å
Nb ×2 at 0.0000 0.0000 0.6766; neighbours 1 Nb at 2.78 Å, 6 Co at 2.78 Å, 6 Si at 2.83 Å
Co ×24 at 0.3421 0.4443 0.7722; neighbours 5 Si at 2.32–2.43 Å, 5 Co at 2.53–3.03 Å, 3 Nb at 2.62–2.91 Å
Co ×12 at 0.2342 0.3199 0.0000; neighbours 4 Si at 2.26–2.37 Å, 6 Co at 2.54–3.04 Å, 3 Nb at 2.69–2.79 Å
Co ×12 at 0.0909 0.1818 0.7636; neighbours 5 Si at 2.33–2.59 Å, 5 Co at 2.56–3.04 Å, 3 Nb at 2.74–2.78 Å
Co ×12 at 0.2624 0.5247 0.6592; neighbours 6 Si at 2.36–2.62 Å, 4 Co at 2.50–3.41 Å, 3 Nb at 2.73 Å
Co ×6 at 0.1415 0.2829 0.5000; neighbours 6 Si at 2.31–2.40 Å, 2 Co at 2.56 Å, 4 Nb at 2.81 Å
Co ×6 at 0.5433 0.0866 0.0000; neighbours 6 Si at 2.28–2.43 Å, 5 Co at 2.56 Å, 2 Nb at 3.27 Å
Co ×6 at 0.5821 0.0000 0.5000; neighbours 4 Si at 2.27–2.33 Å, 5 Co at 2.66–2.81 Å, 4 Nb at 2.67–2.93 Å
Co ×2 at 0.3333 0.6667 0.0000; neighbours 6 Si at 2.33 Å, 3 Nb at 2.65 Å, 6 Co at 3.41 Å
Si ×12 at 0.2822 0.4116 0.5000; neighbours 6 Co at 2.27–2.47 Å, 3 Si at 2.59–2.61 Å, 3 Nb at 2.64–2.78 Å
Si ×12 at 0.1783 0.3566 0.7646; neighbours 7 Co at 2.31–2.62 Å, 2 Si at 2.59 Å, 3 Nb at 2.68 Å
Si ×12 at 0.6039 0.2078 0.8207; neighbours 6 Co at 2.28–2.43 Å, 3 Nb at 2.65–2.75 Å
Si ×6 at 0.8558 0.0000 0.5000; neighbours 6 Co at 2.40–2.47 Å, 2 Si at 2.46 Å, 4 Nb at 2.70–2.83 Å
Si ×6 at 0.8400 0.0000 0.0000; neighbours 6 Co at 2.33–2.37 Å, 2 Nb at 3.06 Å
Si ×6 at 0.6137 0.0000 0.0000; neighbours 8 Co at 2.26–2.35 Å, 2 Nb at 3.06 Å
Si ×6 at 0.5000 0.0000 0.7368; neighbours 8 Co at 2.33–2.43 Å, 2 Nb at 2.94 Å
Si ×2 at 0.3333 0.6667 0.5000; neighbours 6 Co at 2.45 Å, 3 Nb at 2.66 Å
Volume 994.9 Å³ per formula unit, formation energy -0.563 eV/atom

LiV3O3F7
Space group P1 (No. 1), 28 atoms in the conventional cell
Cell: a = 7.294 Å, b = 7.367 Å, c = 8.192 Å, α = 103.08 °, β = 102.91 °, γ = 119.59 °
Li ×1 at 0.1733 0.6602 0.4994; neighbours 4 F at 1.83–2.05 Å
Li ×1 at 0.9317 0.9193 0.0001; neighbours 3 F at 1.82–2.02 Å, 1 O at 2.14 Å
V ×1 at 0.2209 0.2159 0.4824; neighbours 3 O at 1.60–2.22 Å, 3 F at 1.86–1.95 Å
V ×1 at 0.4968 0.9937 0.9805; neighbours 4 F at 1.84–1.98 Å, 2 O at 2.03 Å
V ×1 at 0.7342 0.2535 0.5021; neighbours 1 O at 1.62 Å, 5 F at 1.89–2.07 Å
V ×1 at 0.9843 0.5010 0.0182; neighbours 2 O at 1.63–1.67 Å, 4 F at 1.83–2.11 Å
V ×1 at 0.7322 0.7434 0.5167; neighbours 2 O at 1.61–2.21 Å, 4 F at 1.86–1.98 Å
V ×1 at 0.5019 0.4851 0.9994; neighbours 2 O at 1.62–1.99 Å, 4 F at 1.90–2.08 Å
O ×1 at 0.4804 0.5552 0.4974; neighbours 2 V at 1.61–2.22 Å
O ×1 at 0.8108 0.2428 0.0010; neighbours 2 V at 1.63–2.04 Å
O ×1 at 0.4890 0.1991 0.4981; neighbours 2 V at 1.62–2.00 Å
O ×1 at 0.4392 0.2384 0.9928; neighbours 2 V at 1.62–2.03 Å
O ×1 at 0.8124 0.5905 0.0029; neighbours 2 V at 1.67–1.99 Å, 1 Li at 2.14 Å
O ×1 at 0.0594 0.9816 0.5004; neighbours 2 V at 1.60–2.21 Å
F ×1 at 0.3809 0.4023 0.7422; neighbours 2 V at 1.91–1.94 Å
F ×1 at 0.1279 0.1314 0.2315; neighbours 1 Li at 1.82 Å, 1 V at 1.86 Å
F ×1 at 0.6128 0.8018 0.9909; neighbours 2 V at 1.98–2.08 Å, 1 Li at 2.02 Å
F ×1 at 0.2361 0.4645 0.0128; neighbours 2 V at 1.90–1.99 Å
F ×1 at 0.6979 0.9871 0.5206; neighbours 2 V at 1.89–1.93 Å
F ×1 at 0.0459 0.3479 0.4872; neighbours 2 V at 1.95–2.07 Å, 1 Li at 1.98 Å
F ×1 at 0.3790 0.8746 0.7293; neighbours 1 Li at 1.83 Å, 1 V at 1.84 Å
F ×1 at 0.6435 0.1290 0.2439; neighbours 2 V at 1.91–1.93 Å
F ×1 at 0.9169 0.4077 0.7583; neighbours 2 V at 1.91–1.95 Å
F ×1 at 0.1448 0.6460 0.2653; neighbours 1 V at 1.83 Å, 1 Li at 1.85 Å
F ×1 at 0.2224 0.8079 0.0054; neighbours 2 V at 1.88–2.11 Å
F ×1 at 0.8553 0.5565 0.4983; neighbours 2 V at 1.97 Å, 1 Li at 2.05 Å
F ×1 at 0.9015 0.8882 0.7670; neighbours 1 Li at 1.82 Å, 1 V at 1.86 Å
F ×1 at 0.6549 0.6619 0.2561; neighbours 2 V at 1.91–1.95 Å
Volume 171.2 Å³ per formula unit, formation energy -2.887 eV/atom

Ni2P5O16
Space group Pc (No. 7), 46 atoms in the conventional cell
Cell: a = 4.755 Å, b = 6.498 Å, c = 18.404 Å, β = 90.64 °
Ni ×2 at 0.7547 0.1801 0.5926; neighbours 6 O at 1.83–1.88 Å
Ni ×2 at 0.2480 0.8366 0.4064; neighbours 6 O at 1.83–2.04 Å
P ×2 at 0.7656 0.1358 0.4257; neighbours 4 O at 1.50–1.60 Å
P ×2 at 0.2457 0.1251 0.0759; neighbours 4 O at 1.48–1.62 Å
P ×2 at 0.9991 0.7631 0.2484; neighbours 4 O at 1.47–1.59 Å
P ×2 at 0.2670 0.5456 0.1302; neighbours 4 O at 1.51–1.57 Å
P ×2 at 0.7292 0.5630 0.3708; neighbours 4 O at 1.49–1.59 Å
O ×2 at 0.4233 0.9621 0.1150; neighbours 1 P at 1.53 Å, 1 Ni at 1.88 Å
O ×2 at 0.3638 0.7833 0.5093; neighbours 1 P at 1.48 Å, 1 Ni at 2.00 Å
O ×2 at 0.5787 0.0140 0.8864; neighbours 1 P at 1.50 Å, 1 Ni at 1.89 Å
O ×2 at 0.7927 0.6100 0.2876; neighbours 2 P at 1.58 Å
O ×2 at 0.1453 0.8970 0.3008; neighbours 1 P at 1.47 Å, 1 Ni at 2.04 Å
O ×2 at 0.0714 0.9253 0.9339; neighbours 1 P at 1.51 Å, 1 Ni at 1.83 Å
O ×2 at 0.0704 0.6530 0.0777; neighbours 1 P at 1.51 Å, 1 Ni at 1.87 Å
O ×2 at 0.5762 0.5731 0.1156; neighbours 1 P at 1.51 Å, 1 Ni at 1.87 Å
O ×2 at 0.4183 0.5923 0.3809; neighbours 1 P at 1.50 Å, 1 Ni at 1.84 Å
O ×2 at 0.2091 0.6063 0.2113; neighbours 2 P at 1.57 Å
O ×2 at 0.2200 0.3087 0.1351; neighbours 2 P at 1.56–1.62 Å
O ×2 at 0.9362 0.9413 0.5684; neighbours 1 P at 1.54 Å, 1 Ni at 1.83 Å
O ×2 at 0.8420 0.8767 0.1894; neighbours 1 P at 1.50 Å, 1 Ni at 1.86 Å
O ×2 at 0.7777 0.3265 0.3706; neighbours 2 P at 1.55–1.60 Å
O ×2 at 0.9228 0.6723 0.4215; neighbours 1 P at 1.49 Å, 1 Ni at 1.90 Å
O ×2 at 0.6429 0.7781 0.9965; neighbours 1 P at 1.54 Å, 1 Ni at 1.86 Å
Volume 284.3 Å³ per formula unit, formation energy -1.972 eV/atom

DyCr4Al8
Space group I4/mmm (No. 139), 26 atoms in the conventional cell
Cell: a = 8.915 Å, c = 5.071 Å
Dy ×2 at 0.0000 0.0000 0.0000; neighbours 12 Al at 3.01–3.22 Å, 8 Cr at 3.40 Å
Al ×8 at 0.0000 0.7781 0.5000; neighbours 4 Cr at 2.58 Å, 6 Al at 2.74–2.87 Å, 2 Dy at 3.22 Å
Al ×8 at 0.0000 0.6627 0.0000; neighbours 4 Cr at 2.68 Å, 5 Al at 2.74–2.90 Å, 1 Dy at 3.01 Å
Cr ×8 at 0.7500 0.7500 0.2500; neighbours 2 Cr at 2.54 Å, 8 Al at 2.58–2.68 Å, 2 Dy at 3.40 Å
Volume 201.5 Å³ per formula unit, formation energy -0.225 eV/atom
Same arrangement of atoms: LuCr4Al8, HoMn4Al8, NdMn4Al8, SmMn4Al8